## Relaxed crystal structures (calculated, from a machine-learned potential, ±5 kJ/mol per atom)

### FeH4C6N6
Space group P2_1/c (No. 14), 34 atoms in the conventional cell
Cell: a = 6.106 Å, b = 11.299 Å, c = 6.937 Å, β = 104.26 °
Fe ×2 at 0.5000 0.5000 0.5000; neighbours 6 C at 1.88–1.91 Å
H ×4 at 0.0794 0.2148 0.4011; neighbours 1 N at 1.05 Å
H ×4 at 0.2193 0.5989 0.9473; neighbours 1 N at 1.02 Å
C ×4 at 0.2720 0.5779 0.3039; neighbours 1 N at 1.17 Å, 1 Fe at 1.91 Å
C ×4 at 0.3646 0.5500 0.7012; neighbours 1 N at 1.16 Å, 1 Fe at 1.88 Å
C ×4 at 0.3190 0.3634 0.4635; neighbours 1 N at 1.16 Å, 1 Fe at 1.88 Å
N ×4 at 0.1341 0.6230 0.1784; neighbours 1 C at 1.17 Å
N ×4 at 0.2829 0.5796 0.8274; neighbours 1 H at 1.02 Å, 1 C at 1.16 Å
N ×4 at 0.2033 0.2807 0.4381; neighbours 1 H at 1.05 Å, 1 C at 1.16 Å
Volume 231.9 Å³ per formula unit, formation energy 413 kJ/mol

### K2CuH4Cl4O2
Space group P4_2/mnm (No. 136), 26 atoms in the conventional cell
Cell: a = 7.362 Å, c = 7.814 Å
K ×4 at 0.0000 0.5000 0.2500; neighbours 8 Cl at 3.26 Å
Cu ×2 at 0.5000 0.5000 0.5000; neighbours 2 O at 1.95 Å, 4 Cl at 2.28–2.84 Å
H ×8 at 0.4240 0.5760 0.1777; neighbours 1 O at 0.98 Å
Cl ×4 at 0.2813 0.7187 0.5000; neighbours 1 Cu at 2.28 Å, 4 K at 3.27 Å
Cl ×4 at 0.2724 0.7276 0.0000; neighbours 1 Cu at 2.84 Å, 4 K at 3.26 Å
O ×4 at 0.5000 0.5000 0.2509; neighbours 2 H at 0.98 Å, 1 Cu at 1.95 Å
Volume 211.8 Å³ per formula unit, formation energy −1753 kJ/mol

### LiHo3S6
Space group Cm (No. 8), 20 atoms in the conventional cell
Cell: a = 16.528 Å, b = 3.968 Å, c = 7.511 Å, β = 97.63 °
Li ×2 at 0.6546 0.5000 0.8088; neighbours 4 S at 2.36–2.81 Å
Ho ×2 at 0.5206 0.0000 0.0634; neighbours 6 S at 2.64–2.81 Å
Ho ×2 at 0.7744 0.5000 0.2451; neighbours 6 S at 2.63–2.81 Å
Ho ×2 at 0.3494 0.5000 0.7302; neighbours 6 S at 2.69–2.78 Å
S ×2 at 0.5123 0.5000 0.8194; neighbours 1 Li at 2.36 Å, 3 Ho at 2.69 Å
S ×2 at 0.5071 0.5000 0.3221; neighbours 1 S at 2.09 Å, 2 Ho at 2.81 Å
S ×2 at 0.6846 0.0000 0.0740; neighbours 3 Ho at 2.70 Å, 2 Li at 2.81 Å
S ×2 at 0.7453 0.5000 0.5811; neighbours 1 Li at 2.42 Å, 3 Ho at 2.63–2.76 Å
S ×2 at 0.3607 0.0000 0.9755; neighbours 4 Ho at 2.63–2.70 Å
S ×2 at 0.3867 0.5000 0.3803; neighbours 1 S at 2.09 Å, 3 Ho at 2.78–2.81 Å
Volume 244.1 Å³ per formula unit, formation energy −1855 kJ/mol

### RbNb2S4
Space group P-3m1 (No. 164), 7 atoms in the conventional cell
Cell: a = 3.399 Å, c = 13.823 Å
Rb ×1 at 0.0000 0.0000 0.5000; neighbours 6 S at 3.17 Å
Nb ×2 at 0.0000 0.0000 0.2071; neighbours 6 S at 2.47–2.51 Å
S ×2 at 0.3333 0.6667 0.3202; neighbours 3 Nb at 2.51 Å, 3 Rb at 3.17 Å
S ×2 at 0.6667 0.3333 0.9011; neighbours 3 Nb at 2.47 Å
Volume 138.3 Å³ per formula unit, formation energy −848 kJ/mol